Relaxed crystal structures (computed, ±3 kJ/mol per atom)

### Cd2Ge3O9
Space group P1 (No. 1), 28 atoms in the conventional cell
Cell: a = 6.996 Å, b = 7.449 Å, c = 8.165 Å, α = 104.35 °, β = 114.94 °, γ = 101.10 °
Cd ×1; neighbours 6 O at 2.20–2.48 Å
Cd ×1; neighbours 6 O at 2.19–2.53 Å
Cd ×1; neighbours 5 O at 2.21–2.34 Å
Cd ×1; neighbours 6 O at 2.22–2.43 Å
Ge ×1; neighbours 4 O at 1.72–1.77 Å
Ge ×1; neighbours 4 O at 1.70–1.84 Å
Ge ×1; neighbours 6 O at 1.84–1.96 Å
Ge ×1; neighbours 6 O at 1.82–1.96 Å
Ge ×1; neighbours 4 O at 1.74–1.79 Å
Ge ×1; neighbours 4 O at 1.73–1.79 Å
O ×1; neighbours 2 Ge at 1.74–1.84 Å, 1 Cd at 2.22 Å
O ×1; neighbours 2 Ge at 1.76–1.82 Å, 1 Cd at 2.24 Å
O ×1; neighbours 2 Ge at 1.75–1.90 Å, 1 Cd at 2.30 Å
O ×1; neighbours 2 Ge at 1.77–1.87 Å, 1 Cd at 2.30 Å
O ×1; neighbours 2 Ge at 1.74–1.79 Å, 1 Cd at 2.37 Å
O ×1; neighbours 2 Ge at 1.73–1.79 Å, 1 Cd at 2.48 Å
O ×1; neighbours 2 Ge at 1.77–1.83 Å, 1 Cd at 2.28 Å
O ×1; neighbours 2 Ge at 1.73–1.85 Å, 1 Cd at 2.29 Å
O ×1; neighbours 2 Ge at 1.90–1.92 Å
O ×1; neighbours 2 Ge at 1.93–1.96 Å
O ×1; neighbours 1 Ge at 1.84 Å, 2 Cd at 2.29 Å
O ×1; neighbours 1 O at 1.48 Å, 1 Ge at 1.96 Å, 1 Cd at 2.53 Å
O ×1; neighbours 1 Ge at 1.73 Å, 3 Cd at 2.21–2.35 Å
O ×1; neighbours 1 Ge at 1.74 Å, 3 Cd at 2.22–2.34 Å
O ×1; neighbours 1 Ge at 1.75 Å, 1 Cd at 2.21 Å
O ×1; neighbours 1 O at 1.48 Å, 1 Ge at 1.84 Å, 1 Cd at 2.43 Å
O ×1; neighbours 1 Ge at 1.72 Å, 2 Cd at 2.19–2.22 Å
O ×1; neighbours 1 Ge at 1.70 Å, 2 Cd at 2.20–2.31 Å
Volume 175.9 Å³ per formula unit, formation energy -2046 kJ/mol

### Cd2GeO4
Space group Pnma (No. 62), 28 atoms in the conventional cell
Cell: a = 11.105 Å, b = 6.550 Å, c = 5.186 Å
Cd ×4; neighbours 6 O at 2.23–2.42 Å
Cd ×4; neighbours 6 O at 2.28–2.35 Å
Ge ×4; neighbours 4 O at 1.73–1.78 Å
O ×8; neighbours 1 Ge at 1.76 Å, 3 Cd at 2.26–2.42 Å
O ×4; neighbours 1 Ge at 1.78 Å, 3 Cd at 2.23–2.28 Å
O ×4; neighbours 1 Ge at 1.73 Å, 3 Cd at 2.30–2.35 Å
Volume 94.3 Å³ per formula unit, formation energy -1138 kJ/mol

### CdGeO3
Space group Imm2 (No. 44), 20 atoms in the conventional cell
Cell: a = 3.654 Å, b = 14.220 Å, c = 5.339 Å
Cd ×4; neighbours 6 O at 2.24–2.57 Å
Ge ×4; neighbours 4 O at 1.74–2.05 Å, 1 Ge at 2.42 Å
O ×4; neighbours 1 O at 1.45 Å, 2 Ge at 2.05 Å, 1 Cd at 2.57 Å
O ×4; neighbours 1 Ge at 1.74 Å, 2 Cd at 2.30 Å
O ×4; neighbours 1 Ge at 1.77 Å, 3 Cd at 2.24–2.34 Å
Volume 69.4 Å³ per formula unit, formation energy -606 kJ/mol

### Cd2Ge7O16
Space group P-4b2 (No. 117), 50 atoms in the conventional cell
Cell: a = 11.228 Å, c = 4.619 Å
Cd ×4; neighbours 6 O at 2.23–2.49 Å
Ge ×8; neighbours 4 O at 1.74–1.76 Å
Ge ×4; neighbours 6 O at 1.84–1.91 Å
Ge ×2; neighbours 4 O at 1.76 Å
O ×8; neighbours 2 Ge at 1.75 Å
O ×8; neighbours 2 Ge at 1.76–1.88 Å, 1 Cd at 2.25 Å
O ×8; neighbours 2 Ge at 1.74–1.84 Å, 1 Cd at 2.49 Å
O ×8; neighbours 2 Ge at 1.76–1.91 Å, 1 Cd at 2.23 Å
Volume 291.1 Å³ per formula unit, formation energy -4592 kJ/mol

### Cd3GeO6
Space group Pmn2_1 (No. 31), 20 atoms in the conventional cell
Cell: a = 9.468 Å, b = 5.177 Å, c = 5.501 Å
Cd ×2; neighbours 6 O at 2.21–2.38 Å
Cd ×4; neighbours 5 O at 2.17–2.37 Å
Ge ×2; neighbours 4 O at 1.74–1.79 Å
O ×2; neighbours 1 Ge at 1.74 Å, 1 Cd at 2.28 Å
O ×4; neighbours 3 Cd at 2.17–2.23 Å
O ×2; neighbours 1 Ge at 1.74 Å, 3 Cd at 2.37 Å
O ×4; neighbours 1 Ge at 1.79 Å, 3 Cd at 2.18–2.38 Å
Volume 134.8 Å³ per formula unit, formation energy -1105 kJ/mol

### CdGeO3
Space group R-3 (No. 148), 30 atoms in the conventional cell
Cell: a = 5.085 Å, c = 14.853 Å
Cd ×6; neighbours 6 O at 2.18–2.45 Å
Ge ×6; neighbours 6 O at 1.88–1.93 Å
O ×18; neighbours 2 Ge at 1.88–1.93 Å, 2 Cd at 2.18–2.45 Å
Volume 55.4 Å³ per formula unit, formation energy -855 kJ/mol
Same arrangement of atoms: ZnSiO3, ZnMnO3, AgBiO3, SrSnO3